Relaxed crystal structures (calculated, machine-learned potential, ±0.05 eV/atom)

### Li6CoMn3O10
Space group Cm (No. 8), 40 atoms in the conventional cell
Cell: a = 14.964 Å, b = 2.820 Å, c = 8.269 Å, β = 105.82 °
Li ×2 at 0.4055 0.0000 0.7089; neighbours 6 O at 1.96–2.20 Å
Li ×2 at 0.1950 0.0000 0.0611; neighbours 6 O at 1.92–2.46 Å
Li ×2 at 0.0136 0.0000 0.5407; neighbours 6 O at 1.96–2.48 Å
Li ×2 at 0.2901 0.5000 0.8752; neighbours 6 O at 1.89–2.44 Å
Li ×2 at 0.0972 0.5000 0.3036; neighbours 6 O at 2.02–2.13 Å
Li ×2 at 0.1089 0.5000 0.7979; neighbours 6 O at 1.96–2.16 Å
Mn ×2 at 0.0022 0.0000 0.9836; neighbours 6 O at 1.76–2.11 Å
Mn ×2 at 0.2975 0.5000 0.4113; neighbours 6 O at 1.85–1.98 Å
Mn ×2 at 0.4000 0.0000 0.2001; neighbours 6 O at 1.92–2.19 Å
Co ×2 at 0.1962 0.0000 0.6034; neighbours 6 O at 1.87–2.04 Å
O ×2 at 0.4106 0.0000 0.9501; neighbours 3 Mn at 1.93–2.12 Å, 3 Li at 1.98–2.24 Å
O ×2 at 0.2083 0.0000 0.3639; neighbours 2 Mn at 1.91 Å, 1 Co at 2.04 Å, 3 Li at 2.13–2.46 Å
O ×2 at 0.4999 0.5000 0.7696; neighbours 1 Mn at 1.76 Å, 5 Li at 1.96–2.12 Å
O ×2 at 0.3075 0.5000 0.1770; neighbours 3 Mn at 1.95–1.98 Å, 3 Li at 2.21–2.44 Å
O ×2 at 0.1081 0.5000 0.5520; neighbours 2 Co at 1.90 Å, 4 Li at 1.98–2.03 Å
O ×2 at 0.3870 0.0000 0.4577; neighbours 3 Mn at 1.91–2.19 Å, 3 Li at 2.02–2.31 Å
O ×2 at 0.2032 0.0000 0.8332; neighbours 1 Co at 1.87 Å, 5 Li at 1.89–1.96 Å
O ×2 at 0.4901 0.5000 0.2320; neighbours 3 Mn at 1.92–2.11 Å, 3 Li at 2.09–2.48 Å
O ×2 at 0.2891 0.5000 0.6308; neighbours 1 Mn at 1.85 Å, 2 Co at 1.95 Å, 3 Li at 2.02–2.20 Å
O ×2 at 0.0902 0.5000 0.0479; neighbours 2 Mn at 1.90 Å, 4 Li at 2.09–2.16 Å
Volume 167.9 Å³ per formula unit, formation energy -2.039 eV/atom

---

### K4NpS2ClO10
Space group P2/c (No. 13), 36 atoms in the conventional cell
Cell: a = 9.938 Å, b = 4.503 Å, c = 15.429 Å, β = 115.49 °
K ×4 at 0.6656 0.2349 0.6058; neighbours 7 O at 2.66–3.03 Å, 1 Cl at 3.11 Å
K ×4 at 0.9358 0.7715 0.8706; neighbours 6 O at 2.72–3.54 Å, 2 Cl at 3.14–3.17 Å
Np ×2 at 0.5000 0.7426 0.7500; neighbours 8 O at 1.83–2.62 Å
S ×4 at 0.2962 0.3452 0.5681; neighbours 4 O at 1.45–1.51 Å
Cl ×2 at 0.0000 0.2667 0.7500; neighbours 6 K at 3.11–3.17 Å
O ×4 at 0.6698 0.2559 0.0112; neighbours 1 S at 1.46 Å, 4 K at 2.66–3.54 Å
O ×4 at 0.3105 0.3269 0.0802; neighbours 1 S at 1.49 Å, 1 Np at 2.50 Å, 2 K at 2.89–3.01 Å
O ×4 at 0.6541 0.2590 0.2146; neighbours 1 Np at 1.83 Å, 3 K at 2.80–2.86 Å
O ×4 at 0.4147 0.7689 0.1615; neighbours 1 S at 1.51 Å, 2 Np at 2.53–2.62 Å, 1 K at 2.97 Å
O ×4 at 0.1488 0.7487 0.0552; neighbours 1 S at 1.45 Å, 3 K at 2.72–2.89 Å
Volume 311.6 Å³ per formula unit, formation energy -2.340 eV/atom

---

### Li2MgCo3O8
Space group C2/m (No. 12), 28 atoms in the conventional cell
Cell: a = 9.665 Å, b = 5.688 Å, c = 5.674 Å, β = 122.69 °
Li ×4 at 0.7500 0.2500 0.0000; neighbours 6 O at 2.10–2.23 Å
Mg ×2 at 0.5000 0.5000 0.5000; neighbours 6 O at 1.97–1.99 Å
Co ×2 at 0.0000 0.5000 0.5000; neighbours 6 O at 1.84–1.90 Å
Co ×4 at 0.7500 0.2500 0.5000; neighbours 6 O at 1.85–1.93 Å
O ×4 at 0.2337 0.5000 0.7130; neighbours 3 Co at 1.90–1.93 Å, 2 Li at 2.10 Å
O ×8 at 0.9774 0.2677 0.7037; neighbours 2 Co at 1.84 Å, 1 Mg at 1.99 Å, 1 Li at 2.23 Å
O ×4 at 0.7419 0.5000 0.7110; neighbours 2 Co at 1.89 Å, 1 Mg at 1.97 Å, 2 Li at 2.14 Å
Volume 131.3 Å³ per formula unit, formation energy -1.515 eV/atom

---

### Ta2V3Cu
Space group P6_3/mmc (No. 194), 12 atoms in the conventional cell
Cell: a = 4.945 Å, c = 8.339 Å
Ta ×4 at 0.6667 0.3333 0.9416; neighbours 3 Cu at 2.90 Å, 9 V at 2.92–2.94 Å, 4 Ta at 3.02–3.19 Å
V ×6 at 0.1724 0.3448 0.7500; neighbours 4 V at 2.39–2.56 Å, 2 Cu at 2.55 Å, 6 Ta at 2.92–2.94 Å
Cu ×2 at 0.0000 0.0000 0.0000; neighbours 6 V at 2.55 Å, 6 Ta at 2.90 Å
Volume 88.3 Å³ per formula unit, formation energy -0.002 eV/atom